## Crystal structure (computed, from a machine-learned potential, ±1.2 kcal/mol per atom)

K2GaSb2
Space group Pnma (No. 62), 40 atoms in the conventional cell
Cell: a = 14.942 Å, b = 10.273 Å, c = 9.077 Å
K ×8 at 0.4859 0.5271 0.7722
K ×8 at 0.2637 0.0296 0.4143
Ga ×4 at 0.5949 0.2500 0.5813
Ga ×4 at 0.6781 0.7500 0.2744
Sb ×4 at 0.6517 0.2500 0.8480
Sb ×4 at 0.0700 0.7500 0.0001
Sb ×4 at 0.8743 0.2500 0.5028
Sb ×4 at 0.7034 0.2500 0.3615
Volume 174.2 Å³ per formula unit, formation energy -55 kcal/mol

---

## Crystal structure (±0.03 eV per atom)

### SrI2
Space group Pbca (No. 61), 24 atoms in the conventional cell
Cell: a = 7.859 Å, b = 15.172 Å, c = 8.189 Å
Sr ×8 at 0.2246 0.6098 0.5513; neighbours 7 I at 3.26–3.40 Å
I ×8 at 0.3391 0.7018 0.8952; neighbours 3 Sr at 3.26–3.36 Å
I ×8 at 0.4941 0.4653 0.7315; neighbours 4 Sr at 3.33–3.40 Å
Volume 122.0 Å³ per formula unit, formation energy -5.87 eV per formula unit